## Crystal structures (calculated, from a machine-learned potential, ±0.05 eV/atom)

### Ce3Au2Sb3
Space group P6_3/mmc (No. 194), 16 atoms in the conventional cell
Cell: a = 4.584 Å, c = 23.889 Å
Ce ×4 at 0.3333 0.6667 0.4249
Ce ×2 at 0.6667 0.3333 0.7500
Sb ×4 at 0.6667 0.3333 0.1536
Sb ×2 at 0.0000 0.0000 0.0000
Au ×4 at 0.0000 0.0000 0.3141
Volume 217.4 Å³ per formula unit, formation energy -1.133 eV/atom
Same arrangement of atoms: U3Cu2Sb3

### Yb4Pt
Space group P-1 (No. 2), 10 atoms in the conventional cell
Cell: a = 6.955 Å, b = 7.174 Å, c = 7.434 Å, α = 101.68 °, β = 93.58 °, γ = 111.47 °
Yb ×2 at 0.2945 0.4680 0.2783
Yb ×2 at 0.2354 0.9589 0.6109
Yb ×2 at 0.8073 0.5377 0.2192
Yb ×2 at 0.2580 0.9389 0.1029
Pt ×2 at 0.5494 0.7248 0.0583
Volume 167.1 Å³ per formula unit, formation energy -0.385 eV/atom

### MgCoBi2O7
Space group P2_1/c (No. 14), 88 atoms in the conventional cell
Cell: a = 6.955 Å, b = 14.991 Å, c = 11.236 Å, β = 103.12 °
Mg ×4 at 0.4468 0.4898 0.1387
Mg ×4 at 0.2624 0.8918 0.0923
Co ×4 at 0.8419 0.6700 0.9115
Co ×4 at 0.4930 0.7441 0.7392
Bi ×4 at 0.6157 0.9031 0.9621
Bi ×4 at 0.0859 0.9982 0.3317
Bi ×4 at 0.9743 0.7146 0.1943
Bi ×4 at 0.6252 0.1964 0.5196
O ×4 at 0.6674 0.0408 0.0372
O ×4 at 0.5083 0.8188 0.0967
O ×4 at 0.4038 0.8025 0.8587
O ×4 at 0.9134 0.3104 0.1256
O ×4 at 0.5107 0.3520 0.8472
O ×4 at 0.4430 0.3523 0.1311
O ×4 at 0.1785 0.4356 0.1916
O ×4 at 0.7101 0.4777 0.2750
O ×4 at 0.6759 0.4609 0.0316
O ×4 at 0.0137 0.8997 0.7947
O ×4 at 0.7592 0.7574 0.7955
O ×4 at 0.8314 0.7379 0.5234
O ×4 at 0.2195 0.7268 0.6568
O ×4 at 0.9554 0.8953 0.5552
Volume 142.6 Å³ per formula unit, formation energy -1.188 eV/atom

### NbCr2
Space group P6_3/mmc (No. 194), 12 atoms in the conventional cell
Cell: a = 4.929 Å, c = 8.054 Å
Nb ×4 at 0.6667 0.3333 0.9400
Cr ×2 at 0.0000 0.0000 0.0000
Cr ×6 at 0.1699 0.3397 0.7500
Volume 42.4 Å³ per formula unit, formation energy -0.034 eV/atom
Same arrangement of atoms: TaCo2, DyMn2, TmRu2, ThRe2

### MgW2S2Cl8
Space group P1 (No. 1), 13 atoms in the conventional cell
Cell: a = 6.088 Å, b = 7.178 Å, c = 7.770 Å, α = 103.02 °, β = 99.98 °, γ = 99.30 °
Mg ×1 at 0.2778 0.5415 0.5794
W ×1 at 0.8705 0.2659 0.7998
W ×1 at 0.1495 0.7567 0.2123
S ×1 at 0.6229 0.0073 0.7204
S ×1 at 0.3939 0.0164 0.2812
Cl ×1 at 0.1938 0.1628 0.9030
Cl ×1 at 0.1843 0.6315 0.8989
Cl ×1 at 0.6420 0.4939 0.7116
Cl ×1 at 0.9944 0.2530 0.5184
Cl ×1 at 0.0415 0.7621 0.4940
Cl ×1 at 0.3950 0.5443 0.3005
Cl ×1 at 0.8409 0.3932 0.1015
Cl ×1 at 0.8236 0.8587 0.1124
Volume 318.6 Å³ per formula unit, formation energy -1.060 eV/atom

### CoC2O6
Space group P-1 (No. 2), 36 atoms in the conventional cell
Cell: a = 7.382 Å, b = 7.523 Å, c = 8.357 Å, α = 70.67 °, β = 88.92 °, γ = 86.83 °
Co ×1 at 0.0000 0.5000 0.5000
Co ×1 at 0.5000 0.5000 0.0000
Co ×1 at 0.5000 0.0000 0.5000
Co ×1 at 0.0000 0.0000 0.0000
C ×2 at 0.7120 0.6654 0.6788
C ×2 at 0.1984 0.3325 0.8126
C ×2 at 0.8497 0.1657 0.5035
C ×2 at 0.3638 0.8463 0.0080
O ×2 at 0.8320 0.6701 0.5654
O ×2 at 0.3108 0.3480 0.9166
O ×2 at 0.6655 0.5205 0.7941
O ×2 at 0.1483 0.4828 0.6843
O ×2 at 0.8487 0.2380 0.6073
O ×2 at 0.3594 0.7721 0.9055
O ×2 at 0.8450 0.0934 0.4018
O ×2 at 0.3622 0.9204 0.1082
O ×2 at 0.6369 0.8317 0.6745
O ×2 at 0.1299 0.1762 0.8181
O ×2 at 0.4792 0.1496 0.6063
O ×2 at 0.9825 0.8671 0.8865
Volume 109.3 Å³ per formula unit, formation energy -1.001 eV/atom